# Crystal structures (computed, ±0.05 eV/atom)

### Ce4NiCd
Space group F-43m (No. 216), 96 atoms in the conventional cell
Cell: a = 13.823 Å
Ce ×16 at 0.9015 0.5985 0.5985; neighbours 3 Ni at 2.85 Å, 3 Cd at 3.48 Å, 9 Ce at 3.53–3.85 Å
Ce ×24 at 0.2500 0.2500 0.4419; neighbours 2 Ni at 2.87 Å, 2 Cd at 3.53 Å, 10 Ce at 3.65–3.75 Å
Ce ×24 at 0.0000 0.5000 0.8129; neighbours 2 Cd at 3.36 Å, 2 Ni at 3.53 Å, 10 Ce at 3.53–3.66 Å
Cd ×16 at 0.6717 0.8283 0.8283; neighbours 3 Cd at 3.06 Å, 9 Ce at 3.36–3.53 Å
Ni ×16 at 0.1073 0.3927 0.3927; neighbours 9 Ce at 2.85–3.53 Å
Volume 165.1 Å³ per formula unit, formation energy -0.237 eV/atom
Same arrangement of atoms: MgNd4Pt, MgNd4Ir, Er4IrIn, Nd4PtCd

### NaCaScS3O12
Space group R3c (No. 161), 108 atoms in the conventional cell
Cell: a = 8.859 Å, c = 22.622 Å
Na ×6 at 0.6667 0.3333 0.8324; neighbours 6 O at 2.41–2.56 Å
Ca ×6 at 0.6667 0.3333 0.6910; neighbours 6 O at 2.20–2.28 Å
Sc ×6 at 0.6667 0.3333 0.9804; neighbours 6 O at 2.09–2.15 Å
S ×18 at 0.6175 0.6476 0.9169; neighbours 4 O at 1.44–1.49 Å
O ×18 at 0.5179 0.6312 0.9693; neighbours 1 S at 1.44 Å, 1 Ca at 2.20 Å
O ×18 at 0.7885 0.9744 0.6961; neighbours 1 S at 1.49 Å, 1 Sc at 2.09 Å
O ×18 at 0.6903 0.1423 0.7524; neighbours 1 S at 1.46 Å, 1 Ca at 2.28 Å, 1 Na at 2.56 Å
O ×18 at 0.6478 0.4972 0.9141; neighbours 1 S at 1.49 Å, 1 Sc at 2.15 Å, 1 Na at 2.41 Å
Volume 256.3 Å³ per formula unit, formation energy -2.329 eV/atom
Same arrangement of atoms: NaMgScS3O12, NaMgYS3O12, CdFeSnP3O12, MnFeTiP3O12